Relaxed crystal structures (computed, ±0.05 eV per atom)

GdRh2B2C
Space group I4/mmm (No. 139), 12 atoms in the conventional cell
Cell: a = 3.783 Å, c = 10.244 Å
Gd ×2 at 0.5000 0.5000 0.5000; neighbours 4 C at 2.68 Å, 8 B at 3.06 Å, 8 Rh at 3.18 Å, 4 Gd at 3.78 Å
B ×4 at 0.5000 0.5000 0.8544; neighbours 1 C at 1.49 Å, 4 Rh at 2.17 Å, 4 Gd at 3.06 Å
Rh ×4 at 0.0000 0.5000 0.7500; neighbours 4 B at 2.17 Å, 4 Rh at 2.68 Å, 4 Gd at 3.18 Å
C ×2 at 0.0000 0.0000 0.5000; neighbours 2 B at 1.49 Å, 4 Gd at 2.68 Å
Volume 73.3 Å³ per formula unit, formation energy -3.63 eV per formula unit

Sr5Mg
Space group R32 (No. 155), 18 atoms in the conventional cell
Cell: a = 7.104 Å, c = 20.053 Å
Sr ×9 at 0.6556 0.0000 0.0000; neighbours 10 Sr at 4.03–4.24 Å, 2 Mg at 4.07 Å
Sr ×6 at 0.3333 0.6667 0.8303; neighbours 9 Sr at 4.09–4.12 Å, 3 Mg at 4.10 Å
Mg ×3 at 0.6667 0.3333 0.8333; neighbours 12 Sr at 4.07–4.10 Å
Volume 292.1 Å³ per formula unit, formation energy 0.36 eV per formula unit

Ba2Cu3GdO7
Space group Pmmm (No. 47), 13 atoms in the conventional cell
Cell: a = 3.819 Å, b = 3.875 Å, c = 11.634 Å
Ba ×2 at 0.5000 0.5000 0.6824; neighbours 10 O at 2.73–2.97 Å
Gd ×1 at 0.5000 0.5000 0.0000; neighbours 8 O at 2.39–2.41 Å
Cu ×2 at 0.0000 0.0000 0.1469; neighbours 5 O at 1.93–2.26 Å
Cu ×1 at 0.0000 0.0000 0.5000; neighbours 4 O at 1.85–1.94 Å
O ×2 at 0.0000 0.0000 0.3414; neighbours 2 Cu at 1.85–2.26 Å, 4 Ba at 2.73 Å
O ×2 at 0.0000 0.5000 0.1240; neighbours 2 Cu at 1.96 Å, 2 Gd at 2.39 Å, 2 Ba at 2.95 Å
O ×2 at 0.5000 0.0000 0.1236; neighbours 2 Cu at 1.93 Å, 2 Gd at 2.41 Å, 2 Ba at 2.97 Å
O ×1 at 0.0000 0.5000 0.5000; neighbours 2 Cu at 1.94 Å, 4 Ba at 2.85 Å
Volume 172.1 Å³ per formula unit, formation energy -27.18 eV per formula unit

Li2MnF4
Space group Cmcm (No. 63), 28 atoms in the conventional cell
Cell: a = 2.907 Å, b = 9.399 Å, c = 9.616 Å
Li ×8 at 0.5000 0.3739 0.9385; neighbours 6 F at 1.94–2.11 Å
Mn ×4 at 0.5000 0.1185 0.7500; neighbours 6 F at 2.10–2.17 Å
F ×4 at 0.5000 0.0000 0.5000; neighbours 4 Li at 1.97 Å
F ×4 at 0.5000 0.4577 0.7500; neighbours 2 Li at 1.98 Å, 2 Mn at 2.10 Å
F ×8 at 0.5000 0.2778 0.1174; neighbours 3 Li at 1.94–2.11 Å, 2 Mn at 2.17 Å
Volume 65.7 Å³ per formula unit, formation energy -21.48 eV per formula unit

Na3CoO2
Space group P4_2/mnm (No. 136), 24 atoms in the conventional cell
Cell: a = 9.347 Å, c = 4.610 Å
Na ×4 at 0.6425 0.6425 0.5000; neighbours 2 O at 2.28 Å
Na ×8 at 0.5253 0.1565 0.0000; neighbours 4 O at 2.34–2.42 Å
Co ×4 at 0.8238 0.8238 0.0000; neighbours 2 O at 1.76 Å
O ×8 at 0.5391 0.1953 0.5000; neighbours 1 Co at 1.76 Å, 5 Na at 2.28–2.42 Å
Volume 100.7 Å³ per formula unit, formation energy -7.89 eV per formula unit

MgSiO6F6
Space group P2_1/c (No. 14), 28 atoms in the conventional cell
Cell: a = 5.663 Å, b = 11.426 Å, c = 7.142 Å, β = 111.74 °
Mg ×2 at 0.5000 0.5000 0.5000; neighbours 4 F at 1.95 Å, 2 O at 2.20 Å
Si ×2 at 0.0000 0.0000 0.0000; neighbours 6 F at 1.63–1.73 Å
O ×4 at 0.5190 0.6853 0.5877; neighbours 1 O at 1.29 Å, 1 Mg at 2.20 Å
O ×4 at 0.6759 0.3496 0.9881; neighbours 1 O at 1.24 Å
O ×4 at 0.3707 0.7542 0.4514; neighbours 2 O at 1.24–1.29 Å
F ×4 at 0.9827 0.3603 0.4500; neighbours 1 Si at 1.63 Å
F ×4 at 0.6967 0.5194 0.3268; neighbours 1 Si at 1.72 Å, 1 Mg at 1.96 Å
F ×4 at 0.1432 0.5226 0.3276; neighbours 1 Si at 1.73 Å, 1 Mg at 1.95 Å
Volume 214.6 Å³ per formula unit, formation energy -25.07 eV per formula unit

Cs2Cu5Se4
Space group Cmcm (No. 63), 44 atoms in the conventional cell
Cell: a = 3.972 Å, b = 19.225 Å, c = 13.081 Å
Cs ×4 at 0.0000 0.1408 0.2500; neighbours 8 Se at 3.53–3.65 Å
Cs ×4 at 0.0000 0.0000 0.5000; neighbours 8 Se at 3.62–3.84 Å
Cu ×8 at 0.5000 0.2850 0.0434; neighbours 4 Se at 2.44–2.71 Å
Cu ×4 at 0.0000 0.0835 0.7500; neighbours 3 Se at 2.35–2.38 Å
Cu ×8 at 0.5000 0.1473 0.6567; neighbours 4 Se at 2.36–2.76 Å, 1 Cu at 2.44 Å
Se ×8 at 0.0000 0.3433 0.9772; neighbours 4 Cu at 2.36–2.48 Å, 4 Cs at 3.59–3.62 Å
Se ×4 at 0.0000 0.2075 0.7500; neighbours 7 Cu at 2.38–2.71 Å, 2 Cs at 3.53 Å
Se ×4 at 0.5000 0.0182 0.7500; neighbours 4 Cu at 2.35–2.76 Å, 6 Cs at 3.65–3.84 Å
Volume 249.7 Å³ per formula unit, formation energy -7.15 eV per formula unit

Cu3YW6O24
Space group P1 (No. 1), 34 atoms in the conventional cell
Cell: a = 6.040 Å, b = 6.517 Å, c = 12.952 Å, α = 76.71 °, β = 89.09 °, γ = 63.31 °
Y ×1 at 0.5776 0.0639 0.9736; neighbours 7 O at 2.22–2.55 Å
Cu ×1 at 0.3368 0.4879 0.1711; neighbours 4 O at 1.81–1.87 Å
Cu ×1 at 0.9898 0.5108 0.4953; neighbours 4 O at 1.83–1.85 Å
Cu ×1 at 0.6712 0.5016 0.8341; neighbours 4 O at 1.82–1.90 Å
W ×1 at 0.5928 0.3260 0.4164; neighbours 6 O at 1.70–2.32 Å
W ×1 at 0.2495 0.3343 0.7336; neighbours 6 O at 1.76–2.24 Å
W ×1 at 0.9364 0.3114 0.0910; neighbours 6 O at 1.70–2.26 Å
W ×1 at 0.7333 0.6698 0.2559; neighbours 6 O at 1.76–2.14 Å
W ×1 at 0.3980 0.6828 0.5865; neighbours 6 O at 1.70–2.29 Å
W ×1 at 0.0804 0.6636 0.9182; neighbours 6 O at 1.73–2.25 Å
O ×1 at 0.0390 0.0277 0.1640; neighbours 1 W at 1.70 Å
O ×1 at 0.7031 0.0475 0.4974; neighbours 1 W at 1.70 Å
O ×1 at 0.3538 0.0676 0.8380; neighbours 1 W at 1.79 Å, 1 Y at 2.22 Å
O ×1 at 0.4266 0.2971 0.3052; neighbours 1 Cu at 1.81 Å, 1 W at 1.86 Å
O ×1 at 0.0800 0.3068 0.6294; neighbours 1 W at 1.80 Å, 1 Cu at 1.84 Å
O ×1 at 0.7612 0.3001 0.9745; neighbours 1 W at 1.89 Å, 1 Cu at 1.90 Å, 1 Y at 2.27 Å
O ×1 at 0.0361 0.4789 0.1801; neighbours 1 Cu at 1.84 Å, 2 W at 2.02–2.08 Å
O ×1 at 0.6830 0.5122 0.5076; neighbours 1 Cu at 1.85 Å, 2 W at 2.00–2.11 Å
O ×1 at 0.3778 0.4761 0.8494; neighbours 1 Cu at 1.86 Å, 2 W at 2.00–2.24 Å, 1 Y at 2.53 Å
O ×1 at 0.4505 0.7053 0.3065; neighbours 2 W at 1.76–2.32 Å
O ×1 at 0.1284 0.6841 0.6528; neighbours 2 W at 1.83–2.06 Å
O ×1 at 0.7998 0.6791 0.9830; neighbours 2 W at 1.85–2.26 Å, 1 Y at 2.22 Å
O ×1 at 0.8985 0.7072 0.3603; neighbours 1 W at 1.82 Å, 1 Cu at 1.83 Å
O ×1 at 0.5721 0.6970 0.7002; neighbours 1 Cu at 1.82 Å, 1 W at 1.87 Å
O ×1 at 0.2459 0.6748 0.0312; neighbours 1 W at 1.82 Å, 1 Cu at 1.87 Å
O ×1 at 0.6434 0.9308 0.1502; neighbours 1 W at 1.78 Å, 1 Y at 2.22 Å
O ×1 at 0.2862 0.9661 0.5110; neighbours 1 W at 1.70 Å
O ×1 at 0.9309 0.9628 0.8539; neighbours 1 W at 1.73 Å, 1 Y at 2.55 Å
O ×1 at 0.6414 0.4874 0.1593; neighbours 1 Cu at 1.84 Å, 2 W at 1.96–2.14 Å
O ×1 at 0.2946 0.5145 0.4879; neighbours 1 Cu at 1.85 Å, 2 W at 2.02–2.12 Å
O ×1 at 0.9711 0.5084 0.8226; neighbours 1 Cu at 1.83 Å, 2 W at 2.05–2.07 Å
O ×1 at 0.8644 0.3220 0.3539; neighbours 2 W at 1.81–2.11 Å
O ×1 at 0.5349 0.3007 0.6849; neighbours 2 W at 1.76–2.29 Å
O ×1 at 0.2116 0.2939 0.0212; neighbours 2 W at 1.85–2.25 Å, 1 Y at 2.22 Å
Volume 441.0 Å³ per formula unit, formation energy -63.55 eV per formula unit